# Crystal structure (calculated, from a machine-learned potential, ±0.03 eV per atom)

### CuTb3GeS7
Space group P6_3 (No. 173), 24 atoms in the conventional cell
Cell: a = 9.862 Å, c = 5.698 Å
Tb ×6; neighbours 8 S at 2.75–3.10 Å
Cu ×2; neighbours 3 S at 2.25 Å
Ge ×2; neighbours 4 S at 2.17–2.22 Å
S ×6; neighbours 1 Ge at 2.22 Å, 3 Tb at 2.79–2.96 Å
S ×2; neighbours 1 Ge at 2.17 Å, 3 Tb at 2.92 Å
S ×6; neighbours 1 Cu at 2.25 Å, 4 Tb at 2.75–3.10 Å
Volume 240.0 Å³ per formula unit, formation energy -20.52 eV per formula unit
Same arrangement of atoms: CuCe3GeSe7, CuHo3SiSe7, ZnLa3AlS7, CuSm3GeSe7